Relaxed crystal structures (calculated, ±5 kJ/mol per atom)

Nb2TcRu
Space group Fm-3m (No. 225), 16 atoms in the conventional cell
Cell: a = 6.310 Å
Nb ×8 at 0.7500 0.7500 0.7500; neighbours 4 Ru at 2.73 Å, 4 Tc at 2.73 Å, 6 Nb at 3.16 Å
Tc ×4 at 0.0000 0.0000 0.0000; neighbours 8 Nb at 2.73 Å, 6 Ru at 3.16 Å
Ru ×4 at 0.0000 0.5000 0.0000; neighbours 8 Nb at 2.73 Å, 6 Tc at 3.16 Å
Volume 62.8 Å³ per formula unit, formation energy -124 kJ/mol
Same arrangement of atoms: LiNi2Zn, Ti2CoRh, BeCrOs2, YErAg2

---

NbV2Ru
Space group Immm (No. 71), 8 atoms in the conventional cell
Cell: a = 3.066 Å, b = 4.346 Å, c = 8.747 Å
Nb ×2 at 0.0000 0.5000 0.5000; neighbours 4 Ru at 2.66 Å, 8 V at 2.70–3.06 Å, 2 Nb at 3.07 Å
V ×4 at 0.5000 0.5000 0.7542; neighbours 4 Ru at 2.64–3.11 Å, 6 V at 2.66–3.07 Å, 4 Nb at 2.70–3.06 Å
Ru ×2 at 0.5000 0.0000 0.5000; neighbours 8 V at 2.64–3.11 Å, 4 Nb at 2.66 Å, 2 Ru at 3.07 Å
Volume 58.3 Å³ per formula unit, formation energy -93 kJ/mol

---

Nb2WRu
Space group Fm-3m (No. 225), 16 atoms in the conventional cell
Cell: a = 6.364 Å
Nb ×8 at 0.7500 0.2500 0.7500; neighbours 4 W at 2.76 Å, 4 Ru at 2.76 Å, 6 Nb at 3.18 Å
Ru ×4 at 0.5000 0.0000 0.0000; neighbours 8 Nb at 2.76 Å, 6 W at 3.18 Å
W ×4 at 0.0000 0.0000 0.0000; neighbours 8 Nb at 2.76 Å, 6 Ru at 3.18 Å
Volume 64.4 Å³ per formula unit, formation energy -67 kJ/mol
Same arrangement of atoms: VMn2Sn, TiNi2Ga, TiCu2Ga, Cu2ZnAl

---

YbNbRu2
Space group Fm-3m (No. 225), 16 atoms in the conventional cell
Cell: a = 6.434 Å
Yb ×4 at 0.0000 0.5000 0.5000; neighbours 8 Ru at 2.79 Å, 6 Nb at 3.22 Å, 12 Yb at 4.55 Å
Nb ×4 at 0.0000 0.0000 0.5000; neighbours 8 Ru at 2.79 Å, 6 Yb at 3.22 Å
Ru ×8 at 0.7500 0.2500 0.7500; neighbours 4 Nb at 2.79 Å, 4 Yb at 2.79 Å, 6 Ru at 3.22 Å
Volume 66.6 Å³ per formula unit, formation energy -83 kJ/mol
Same arrangement of atoms: TmLuRu2, SmHoRh2, BaHf2As, TbDyRh2